## Relaxed crystal structure (computed, machine-learned potential, ±0.03 eV/atom)

Sc9Te2
Space group Cmc2_1 (No. 36), 88 atoms in the conventional cell
Cell: a = 7.762 Å, b = 15.564 Å, c = 17.230 Å
Sc ×8 at 0.7786 0.4265 0.8682; neighbours 2 Te at 2.97–3.21 Å, 11 Sc at 3.11–3.67 Å
Sc ×8 at 0.7791 0.1750 0.6407; neighbours 2 Te at 2.98–3.23 Å, 11 Sc at 3.09–3.92 Å
Sc ×4 at 0.0000 0.2644 0.7945; neighbours 4 Te at 2.97–2.99 Å, 11 Sc at 3.20–4.11 Å
Sc ×4 at 0.0000 0.4225 0.4310; neighbours 2 Te at 2.96 Å, 12 Sc at 2.97–4.03 Å
Sc ×4 at 0.0000 0.3868 0.0229; neighbours 13 Sc at 2.99–3.95 Å
Sc ×8 at 0.7202 0.4877 0.5605; neighbours 12 Sc at 2.99–4.01 Å, 1 Te at 3.09 Å
Sc ×4 at 0.0000 0.0149 0.7165; neighbours 4 Te at 2.99 Å, 12 Sc at 3.21–4.11 Å
Sc ×4 at 0.0000 0.0694 0.9235; neighbours 2 Te at 2.94 Å, 12 Sc at 3.05–3.89 Å
Sc ×4 at 0.5000 0.0240 0.7022; neighbours 4 Te at 3.01–3.08 Å, 11 Sc at 3.32–4.03 Å
Sc ×4 at 0.5000 0.3644 0.9852; neighbours 13 Sc at 2.98–3.95 Å
Sc ×8 at 0.7214 0.2615 0.4493; neighbours 12 Sc at 2.98–4.01 Å, 1 Te at 3.09 Å
Sc ×4 at 0.5000 0.2751 0.8073; neighbours 4 Te at 3.03–3.07 Å, 12 Sc at 3.31–4.05 Å
Sc ×4 at 0.0000 0.3261 0.5799; neighbours 2 Te at 2.96 Å, 12 Sc at 2.97–3.88 Å
Sc ×4 at 0.5000 0.3183 0.5858; neighbours 2 Te at 2.93 Å, 12 Sc at 3.04–3.88 Å
Te ×8 at 0.7519 0.3700 0.7039; neighbours 9 Sc at 2.93–3.23 Å
Te ×8 at 0.7460 0.1204 0.8059; neighbours 9 Sc at 2.94–3.21 Å
Volume 260.2 Å³ per formula unit, formation energy -0.505 eV/atom